## Crystal structures (calculated, ±1.2 kcal/mol per atom)

Sr2LaSbO6
Space group P2_1/c (No. 14), 20 atoms in the conventional cell
Cell: a = 5.882 Å, b = 6.024 Å, c = 10.214 Å, β = 124.71 °
Sr ×4 at 0.2381 0.4555 0.2506
La ×2 at 0.5000 0.5000 0.0000
Sb ×2 at 0.0000 0.0000 0.0000
O ×4 at 0.7751 0.1855 0.0466
O ×4 at 0.1243 0.2288 0.4448
O ×4 at 0.3206 0.0361 0.2257
Volume 148.8 Å³ per formula unit, formation energy -677 kcal/mol

SmHoIr2
Space group Fm-3m (No. 225), 16 atoms in the conventional cell
Cell: a = 6.827 Å
Sm ×4 at 0.0000 0.5000 0.5000
Ho ×4 at 0.0000 0.5000 0.0000
Ir ×8 at 0.7500 0.7500 0.2500
Volume 79.5 Å³ per formula unit, formation energy -67 kcal/mol

CoTa3S6
Space group P6_322 (No. 182), 20 atoms in the conventional cell
Cell: a = 5.730 Å, c = 11.923 Å
Ta ×2 at 0.0000 0.0000 0.5000
Ta ×4 at 0.6667 0.3333 0.0012
Co ×2 at 0.6667 0.3333 0.7500
S ×12 at 0.0026 0.6697 0.6311
Volume 169.5 Å³ per formula unit, formation energy -269 kcal/mol

NaNb3
Space group Fm-3m (No. 225), 16 atoms in the conventional cell
Cell: a = 6.666 Å
Na ×4 at 0.0000 0.5000 0.5000
Nb ×8 at 0.2500 0.2500 0.7500
Nb ×4 at 0.0000 0.5000 0.0000
Volume 74.0 Å³ per formula unit, formation energy 74 kcal/mol


## Crystal structures (±5 kJ/mol per atom)

Rb2HgAlBr6
Space group Fm-3m (No. 225), 40 atoms in the conventional cell
Cell: a = 10.796 Å
Rb ×8 at 0.2500 0.2500 0.2500; neighbours 12 Br at 3.82 Å
Al ×4 at 0.5000 0.0000 0.0000; neighbours 6 Br at 2.50 Å
Hg ×4 at 0.0000 0.0000 0.0000; neighbours 6 Br at 2.90 Å
Br ×24 at 0.2316 0.0000 0.5000; neighbours 1 Al at 2.50 Å, 1 Hg at 2.90 Å, 4 Rb at 3.82 Å
Volume 314.6 Å³ per formula unit, formation energy −1282 kJ/mol
Same arrangement of atoms: K2LaAuCl6, Pb2InVO6, Sr2SmSbO6, K2TlSbCl6

Ba2PuMnO6
Space group I4/mmm (No. 139), 20 atoms in the conventional cell
Cell: a = 5.803 Å, c = 8.502 Å
Ba ×4 at 0.5000 0.0000 0.2500; neighbours 12 O at 2.90–2.96 Å
Pu ×2 at 0.0000 0.0000 0.5000; neighbours 6 O at 2.02–2.17 Å
Mn ×2 at 0.5000 0.5000 0.5000; neighbours 6 O at 1.94–2.23 Å
O ×8 at 0.2640 0.2640 0.5000; neighbours 1 Mn at 1.94 Å, 1 Pu at 2.17 Å, 4 Ba at 2.96 Å
O ×4 at 0.0000 0.0000 0.2620; neighbours 1 Pu at 2.02 Å, 1 Mn at 2.23 Å, 4 Ba at 2.90 Å
Volume 143.1 Å³ per formula unit, formation energy −2883 kJ/mol
Same arrangement of atoms: Sr2CoFeO6, Rb2CuPdF6, Rb2NaRuF6, Ba2CuTeO6

Nd5Ru19P12
Space group P-62m (No. 189), 36 atoms in the conventional cell
Cell: a = 12.515 Å, c = 3.965 Å
Nd ×3 at 0.0000 0.1841 0.5000; neighbours 10 Ru at 3.04–3.34 Å, 8 P at 3.05–3.75 Å, 4 Nd at 3.97–3.99 Å
Nd ×2 at 0.6667 0.3333 0.0000; neighbours 6 P at 2.98 Å, 12 Ru at 3.12–3.68 Å, 2 Nd at 3.97 Å
P ×3 at 0.0000 0.8136 0.0000; neighbours 5 Ru at 2.33–2.36 Å, 4 Nd at 3.05 Å
P ×6 at 0.6935 0.1705 0.5000; neighbours 7 Ru at 2.28–2.79 Å, 3 Nd at 2.98–3.75 Å
P ×3 at 0.0000 0.3741 0.0000; neighbours 7 Ru at 2.27–2.49 Å, 2 Nd at 3.10 Å
Ru ×3 at 0.0000 0.5556 0.0000; neighbours 5 P at 2.27–2.79 Å, 8 Ru at 2.81–2.88 Å, 2 Nd at 3.68 Å
Ru ×3 at 0.0000 0.7149 0.5000; neighbours 4 P at 2.28–2.34 Å, 6 Ru at 2.81 Å, 2 Nd at 3.13 Å
Ru ×6 at 0.8053 0.1842 0.0000; neighbours 4 P at 2.36–2.41 Å, 5 Ru at 2.81 Å, 3 Nd at 3.12–3.14 Å
Ru ×6 at 0.8757 0.3662 0.5000; neighbours 4 P at 2.31–2.49 Å, 5 Ru at 2.70–2.88 Å, 3 Nd at 3.14–3.34 Å
Ru ×1 at 0.0000 0.0000 0.0000; neighbours 3 P at 2.33 Å, 6 Nd at 3.04 Å
Volume 537.8 Å³ per formula unit, formation energy −2978 kJ/mol
Same arrangement of atoms: Sm5Ru19P12, Y5Co19P12, Tb5Ru19P12, La5Cu19P12

Sr2Fe2O5
Space group Pbcm (No. 57), 72 atoms in the conventional cell
Cell: a = 5.498 Å, b = 11.308 Å, c = 15.473 Å
Sr ×8 at 0.4946 0.7581 0.6087; neighbours 9 O at 2.45–3.23 Å
Sr ×8 at 0.0062 0.5080 0.1087; neighbours 9 O at 2.45–3.23 Å
Fe ×4 at 0.5000 0.0000 0.5000; neighbours 6 O at 1.98–2.18 Å
Fe ×4 at 0.9999 0.7500 0.0000; neighbours 6 O at 1.97–2.18 Å
Fe ×4 at 0.5410 0.0341 0.7500; neighbours 4 O at 1.85–1.90 Å
Fe ×4 at 0.0414 0.2840 0.2500; neighbours 4 O at 1.85–1.90 Å
O ×8 at 0.7508 0.1243 0.5098; neighbours 2 Fe at 1.98 Å, 4 Sr at 2.54–2.64 Å
O ×8 at 0.7491 0.6256 0.9937; neighbours 2 Fe at 1.97 Å, 4 Sr at 2.57–2.63 Å
O ×8 at 0.4850 0.9754 0.6398; neighbours 2 Fe at 1.85–2.18 Å, 4 Sr at 2.50–3.23 Å
O ×8 at 0.0119 0.7253 0.1397; neighbours 2 Fe at 1.85–2.18 Å, 4 Sr at 2.50–3.23 Å
O ×4 at 0.3789 0.3183 0.2500; neighbours 2 Fe at 1.89 Å, 2 Sr at 2.45 Å
O ×4 at 0.8784 0.4315 0.2500; neighbours 2 Fe at 1.89 Å, 2 Sr at 2.45 Å
Volume 120.2 Å³ per formula unit, formation energy −2117 kJ/mol

SiO2
Space group R-3 (No. 148), 54 atoms in the conventional cell
Cell: a = 8.289 Å, c = 10.670 Å
Si ×18 at 0.3780 0.3709 0.1181; neighbours 4 O at 1.61–1.63 Å
O ×18 at 0.1747 0.3483 0.0994; neighbours 2 Si at 1.61 Å
O ×9 at 0.3333 0.1667 0.1667; neighbours 2 Si at 1.63 Å
O ×9 at 0.0000 0.5000 0.0000; neighbours 2 Si at 1.63 Å
Volume 35.3 Å³ per formula unit, formation energy −852 kJ/mol

DyPd2Pb
Space group Fm-3m (No. 225), 16 atoms in the conventional cell
Cell: a = 6.745 Å
Dy ×4 at 0.0000 0.0000 0.0000; neighbours 8 Pd at 2.92 Å, 6 Pb at 3.37 Å, 12 Dy at 4.77 Å
Pd ×8 at 0.2500 0.2500 0.7500; neighbours 4 Pb at 2.92 Å, 4 Dy at 2.92 Å, 6 Pd at 3.37 Å
Pb ×4 at 0.0000 0.5000 0.0000; neighbours 8 Pd at 2.92 Å, 6 Dy at 3.37 Å
Volume 76.7 Å³ per formula unit, formation energy −319 kJ/mol
Same arrangement of atoms: LiPaRu2, PrAg2In, HfCu2Zn, TbErRh2